Crystal structures (computed, machine-learned potential, ±0.03 eV per atom)

Li6V3P8O29
Space group P1 (No. 1), 92 atoms in the conventional cell
Cell: a = 9.538 Å, b = 9.568 Å, c = 13.809 Å, α = 91.32 °, β = 90.03 °, γ = 119.77 °
Li: neighbours 4 to 5 O at 1.82–2.45 Å
V: neighbours 6 O at 1.76–2.02 Å
P: neighbours 4 O at 1.46–1.61 Å
O: neighbours 1 to 2 P at 1.46–1.61 Å, 0 to 3 Li at 1.82–2.45 Å, 0 to 1 V at 1.76–2.02 Å
Volume 546.8 Å³ per formula unit, formation energy -116.30 eV per formula unit

BaVPO6
Space group P2_1/c (No. 14), 36 atoms in the conventional cell
Cell: a = 5.587 Å, b = 10.006 Å, c = 8.714 Å, β = 91.09 °
Ba ×4 at 0.6606 0.1871 0.0852; neighbours 10 O at 2.60–3.42 Å
V ×4 at 0.1587 0.0875 0.4147; neighbours 6 O at 1.62–2.18 Å
P ×4 at 0.8438 0.8815 0.2219; neighbours 4 O at 1.51–1.56 Å
O ×4 at 0.6211 0.9114 0.1276; neighbours 1 P at 1.51 Å, 2 Ba at 2.60–2.79 Å
O ×4 at 0.8057 0.0671 0.5150; neighbours 2 V at 1.67–2.18 Å, 1 Ba at 2.67 Å
O ×4 at 0.4110 0.1268 0.3387; neighbours 1 V at 1.62 Å, 2 Ba at 2.70–3.15 Å
O ×4 at 0.2176 0.3280 0.1154; neighbours 1 P at 1.56 Å, 1 V at 1.96 Å, 2 Ba at 2.87–3.42 Å
O ×4 at 0.9849 0.4843 0.7339; neighbours 1 P at 1.56 Å, 1 V at 1.97 Å, 1 Ba at 2.80 Å
O ×4 at 0.9945 0.2262 0.8502; neighbours 1 P at 1.55 Å, 1 V at 2.15 Å, 2 Ba at 2.82–3.07 Å
Volume 121.8 Å³ per formula unit, formation energy -25.69 eV per formula unit

LaF2
Space group Fm-3m (No. 225), 12 atoms in the conventional cell
Cell: a = 5.837 Å
La ×4 at 0.5000 0.0000 0.0000; neighbours 8 F at 2.53 Å
F ×8 at 0.7500 0.7500 0.7500; neighbours 4 La at 2.53 Å
Volume 49.7 Å³ per formula unit, formation energy -10.77 eV per formula unit
Same arrangement of atoms: NiS2, MgH2, ZrH2, Ag2Se